## Solid-state reactions, energies at 0 K (computed)

3 SrO + Al2O3 -> Sr3Al2O6   -96 ± 18 kJ/mol
V2O5 + Ta2O5 -> 2 TaVO5   8 ± 20 kJ/mol
3 AlBr3 + NdBr3 -> NdAl3Br12   -20 ± 11 kJ/mol
4 CdS + SiS2 -> Cd4SiS6   -23 ± 20 kJ/mol
MnTe + 3 Na2Te -> Na6MnTe4   -16 ± 30 kJ/mol
2 SnSe + 5 CuSe -> Cu5Sn2Se7   -116 ± 40 kJ/mol